# Crystal structures (calculated, machine-learned potential, ±1.5 kcal/mol per atom)

Li2FeOF3
Space group Pc (No. 7), 28 atoms in the conventional cell
Cell: a = 5.218 Å, b = 5.657 Å, c = 9.614 Å, β = 96.20 °
Li ×2 at 0.4955 0.9023 0.2621
Li ×2 at 0.2819 0.1144 0.0213
Li ×2 at 0.9706 0.6363 0.2276
Li ×2 at 0.9895 0.1337 0.2532
Fe ×2 at 0.7522 0.3517 0.9976
Fe ×2 at 0.2656 0.5976 0.9977
O ×2 at 0.4211 0.6336 0.4010
O ×2 at 0.0794 0.3825 0.1016
F ×2 at 0.8563 0.8690 0.3549
F ×2 at 0.9184 0.4023 0.3719
F ×2 at 0.6184 0.6246 0.1120
F ×2 at 0.6407 0.1200 0.1292
F ×2 at 0.3170 0.1217 0.3814
F ×2 at 0.1741 0.8613 0.1352
Volume 70.5 Å³ per formula unit, formation energy -424 kcal/mol

---

Na2HgAsBr6
Space group Fm-3m (No. 225), 40 atoms in the conventional cell
Cell: a = 10.863 Å
Na ×8 at 0.2500 0.2500 0.2500
Hg ×4 at 0.0000 0.0000 0.0000
As ×4 at 0.0000 0.0000 0.5000
Br ×24 at 0.7418 0.0000 0.0000
Volume 320.5 Å³ per formula unit, formation energy -177 kcal/mol

---

MgV2Ge4O12
Space group P1 (No. 1), 19 atoms in the conventional cell
Cell: a = 5.448 Å, b = 6.688 Å, c = 6.763 Å, α = 80.78 °, β = 73.50 °, γ = 73.22 °
Mg ×1 at 0.2507 0.2711 0.7279
V ×1 at 0.2443 0.9027 0.0940
V ×1 at 0.7494 0.0852 0.9140
Ge ×1 at 0.2699 0.8013 0.6098
Ge ×1 at 0.2329 0.3837 0.2045
Ge ×1 at 0.7527 0.1868 0.3880
Ge ×1 at 0.7574 0.6177 0.8046
O ×1 at 0.5956 0.6719 0.6075
O ×1 at 0.9092 0.3881 0.3369
O ×1 at 0.4098 0.3120 0.3965
O ×1 at 0.1001 0.6022 0.6846
O ×1 at 0.8358 0.3527 0.8806
O ×1 at 0.6608 0.1155 0.6507
O ×1 at 0.2628 0.6192 0.0719
O ×1 at 0.2175 0.9377 0.3841
O ×1 at 0.1549 0.9814 0.7999
O ×1 at 0.3424 0.1964 0.0206
O ×1 at 0.8586 0.0295 0.1813
O ×1 at 0.6451 0.8150 0.9727
Volume 225.4 Å³ per formula unit, formation energy -981 kcal/mol

---

UH12C4N2SO9
Space group C2/m (No. 12), 116 atoms in the conventional cell
Cell: a = 20.821 Å, b = 6.934 Å, c = 8.284 Å, β = 96.74 °
U ×4 at 0.8567 0.5000 0.6416
H ×4 at 0.8790 0.0000 0.9092
H ×8 at 0.9428 0.8707 0.0238
H ×8 at 0.9525 0.8714 0.3115
H ×4 at 0.8959 0.0000 0.4169
H ×8 at 0.8016 0.1713 0.0442
H ×8 at 0.8647 0.3022 0.1616
H ×8 at 0.8071 0.1704 0.2609
C ×4 at 0.9131 0.0000 0.0186
C ×4 at 0.9227 0.0000 0.3122
C ×8 at 0.8342 0.1749 0.1568
S ×4 at 0.7966 0.0000 0.6271
N ×4 at 0.8761 0.0000 0.1614
N ×4 at 0.9899 0.5000 0.8019
O ×4 at 0.8875 0.5000 0.4511
O ×4 at 0.8284 0.5000 0.8349
O ×8 at 0.9594 0.3449 0.7625
O ×8 at 0.8392 0.1698 0.6169
O ×4 at 0.7497 0.5000 0.5237
O ×4 at 0.5441 0.0000 0.8731
O ×4 at 0.7650 0.0000 0.7716
Volume 296.9 Å³ per formula unit, formation energy -584 kcal/mol

---

Y5Pb4
Space group Pnma (No. 62), 36 atoms in the conventional cell
Cell: a = 8.103 Å, b = 15.402 Å, c = 8.131 Å
Y ×4 at 0.2806 0.7500 0.5028
Y ×8 at 0.9535 0.6023 0.3265
Y ×8 at 0.3852 0.1191 0.3428
Pb ×4 at 0.3563 0.2500 0.6494
Pb ×8 at 0.2260 0.4555 0.0268
Pb ×4 at 0.4192 0.7500 0.8724
Volume 253.7 Å³ per formula unit, formation energy -166 kcal/mol

---

CsCdBO3
Space group P2_13 (No. 198), 24 atoms in the conventional cell
Cell: a = 7.441 Å
Cs ×4 at 0.6387 0.1387 0.3613
Cd ×4 at 0.6455 0.3545 0.8545
B ×4 at 0.5972 0.5972 0.5972
O ×12 at 0.5263 0.0870 0.7646
Volume 103.0 Å³ per formula unit, formation energy -297 kcal/mol

* * *

# Crystal structure (±1.2 kcal/mol per atom)

### LuRh2Zn
Space group Fm-3m (No. 225), 16 atoms in the conventional cell
Cell: a = 6.303 Å
Lu ×4 at 0.0000 0.0000 0.0000; neighbours 8 Rh at 2.73 Å, 6 Zn at 3.15 Å, 12 Lu at 4.46 Å
Zn ×4 at 0.0000 0.0000 0.5000; neighbours 8 Rh at 2.73 Å, 6 Lu at 3.15 Å
Rh ×8 at 0.2500 0.2500 0.7500; neighbours 4 Zn at 2.73 Å, 4 Lu at 2.73 Å, 6 Rh at 3.15 Å
Volume 62.6 Å³ per formula unit, formation energy -68 kcal/mol
Same arrangement of atoms: NdPd2Pb, GdPd2Sn, TbRh2Cd, ErPd2In